# Crystal structures (calculated, ±1.2 kcal/mol per atom)

### Na3MgGeP3O12
Space group Cc (No. 9), 80 atoms in the conventional cell
Cell: a = 14.639 Å, b = 8.612 Å, c = 8.699 Å, β = 123.09 °
Na ×4 at 0.8003 0.1764 0.9537; neighbours 5 O at 2.26–2.48 Å
Na ×4 at 0.5158 0.1143 0.7767; neighbours 8 O at 2.32–2.63 Å
Na ×4 at 0.1619 0.9422 0.1903; neighbours 6 O at 2.23–2.58 Å
Mg ×4 at 0.5972 0.2416 0.5628; neighbours 6 O at 1.92–2.11 Å
Ge ×4 at 0.3976 0.2526 0.9553; neighbours 6 O at 1.87–1.94 Å
P ×4 at 0.4907 0.4639 0.7607; neighbours 4 O at 1.48–1.57 Å
P ×4 at 0.3604 0.8984 0.7690; neighbours 4 O at 1.50–1.57 Å
P ×4 at 0.6430 0.8813 0.7531; neighbours 4 O at 1.48–1.60 Å
O ×4 at 0.6567 0.0486 0.7195; neighbours 1 P at 1.50 Å, 1 Mg at 2.02 Å, 2 Na at 2.26–2.44 Å
O ×4 at 0.3626 0.0796 0.7885; neighbours 1 P at 1.57 Å, 1 Ge at 1.94 Å, 2 Na at 2.32–2.58 Å
O ×4 at 0.9171 0.0584 0.5786; neighbours 1 P at 1.57 Å, 1 Ge at 1.88 Å, 1 Na at 2.48 Å
O ×4 at 0.5516 0.5667 0.9227; neighbours 1 P at 1.48 Å, 1 Mg at 1.94 Å, 1 Na at 2.25 Å
O ×4 at 0.2489 0.8380 0.7068; neighbours 1 P at 1.50 Å, 1 Mg at 2.04 Å, 2 Na at 2.24–2.31 Å
O ×4 at 0.7459 0.7841 0.8088; neighbours 1 P at 1.55 Å, 1 Ge at 1.88 Å, 1 Na at 2.23 Å
O ×4 at 0.3870 0.8749 0.6190; neighbours 1 P at 1.56 Å, 1 Ge at 1.87 Å, 1 Na at 2.62 Å
O ×4 at 0.6141 0.8770 0.8924; neighbours 1 P at 1.48 Å, 1 Mg at 1.92 Å, 1 Na at 2.38 Å
O ×4 at 0.4426 0.8280 0.9525; neighbours 1 P at 1.51 Å, 1 Mg at 2.01 Å, 2 Na at 2.46 Å
O ×4 at 0.5506 0.7942 0.5723; neighbours 1 P at 1.60 Å, 1 Ge at 1.93 Å, 2 Na at 2.45 Å
O ×4 at 0.5693 0.3596 0.7462; neighbours 1 P at 1.52 Å, 1 Mg at 2.11 Å, 2 Na at 2.32–2.39 Å
O ×4 at 0.4067 0.3589 0.7712; neighbours 1 P at 1.57 Å, 1 Ge at 1.91 Å, 2 Na at 2.33–2.63 Å
Volume 229.7 Å³ per formula unit, formation energy -1166 kcal/mol

### HoFe2Al10
Space group Cmcm (No. 63), 52 atoms in the conventional cell
Cell: a = 8.889 Å, b = 10.091 Å, c = 8.943 Å
Ho ×4 at 0.0000 0.6263 0.2500; neighbours 16 Al at 3.09–3.63 Å, 4 Fe at 3.39 Å
Al ×8 at 0.0000 0.8743 0.0481; neighbours 8 Al at 2.55–2.99 Å, 2 Fe at 2.59 Å, 1 Ho at 3.09 Å
Al ×8 at 0.7269 0.0000 0.0000; neighbours 2 Fe at 2.53 Å, 8 Al at 2.68–2.80 Å, 2 Ho at 3.27 Å
Al ×8 at 0.0000 0.6565 0.5971; neighbours 8 Al at 2.55–2.89 Å, 2 Fe at 2.57 Å, 2 Ho at 3.12–3.16 Å
Al ×8 at 0.2249 0.8604 0.2500; neighbours 2 Fe at 2.51 Å, 8 Al at 2.58–2.81 Å, 2 Ho at 3.09–3.63 Å
Al ×8 at 0.8484 0.1290 0.2500; neighbours 9 Al at 2.58–2.99 Å, 2 Fe at 2.69 Å, 1 Ho at 3.10 Å
Fe ×8 at 0.2500 0.7500 0.0000; neighbours 10 Al at 2.51–2.69 Å, 2 Ho at 3.39 Å
Volume 200.5 Å³ per formula unit, formation energy -103 kcal/mol

### ZnH16P4N2O16
Space group P-1 (No. 2), 39 atoms in the conventional cell
Cell: a = 7.024 Å, b = 7.236 Å, c = 7.780 Å, α = 80.28 °, β = 69.69 °, γ = 88.38 °
Zn ×1 at 0.0000 0.5000 0.0000; neighbours 6 O at 2.06–2.11 Å
P ×2 at 0.1519 0.7366 0.2640; neighbours 4 O at 1.49–1.59 Å
P ×2 at 0.7399 0.7853 0.2613; neighbours 4 O at 1.49–1.60 Å
H ×2 at 0.4299 0.2907 0.3229; neighbours 1 N at 1.03 Å
H ×2 at 0.5592 0.3161 0.0941; neighbours 1 N at 1.03 Å
H ×2 at 0.3223 0.3938 0.1703; neighbours 1 N at 1.03 Å
H ×2 at 0.6395 0.8370 0.8065; neighbours 1 N at 1.02 Å
H ×2 at 0.8895 0.2977 0.3435; neighbours 1 O at 0.98 Å
H ×2 at 0.1237 0.8361 0.7927; neighbours 1 O at 0.98 Å
H ×2 at 0.2461 0.9746 0.0385; neighbours 1 O at 1.02 Å
H ×2 at 0.4229 0.7174 0.4314; neighbours 1 O at 1.01 Å
N ×2 at 0.4181 0.2910 0.1949; neighbours 4 H at 1.02 Å
O ×2 at 0.9141 0.7651 0.3520; neighbours 2 P at 1.59 Å
O ×2 at 0.0517 0.7263 0.7838; neighbours 2 H at 0.98 Å, 1 Zn at 2.08 Å
O ×2 at 0.7807 0.3345 0.5762; neighbours 1 P at 1.49 Å
O ×2 at 0.7481 0.0646 0.8315; neighbours 1 H at 1.02 Å, 1 P at 1.56 Å
O ×2 at 0.8097 0.3850 0.8833; neighbours 1 P at 1.51 Å, 1 Zn at 2.11 Å
O ×2 at 0.7541 0.9827 0.1590; neighbours 1 P at 1.50 Å
O ×2 at 0.5529 0.7552 0.4462; neighbours 1 H at 1.01 Å, 1 P at 1.56 Å
O ×2 at 0.7492 0.6334 0.1508; neighbours 1 P at 1.49 Å, 1 Zn at 2.06 Å
Volume 365.3 Å³ per formula unit, formation energy -1388 kcal/mol

### Ca8Al3Fe5O20
Space group P1 (No. 1), 36 atoms in the conventional cell
Cell: a = 5.406 Å, b = 8.327 Å, c = 10.527 Å, α = 108.42 °, β = 90.01 °, γ = 108.86 °
Ca ×1 at 0.3738 0.7891 0.4462; neighbours 9 O at 2.32–3.13 Å
Ca ×1 at 0.3750 0.7898 0.9460; neighbours 8 O at 2.32–2.82 Å
Ca ×1 at 0.6265 0.2111 0.5518; neighbours 9 O at 2.32–3.13 Å
Ca ×1 at 0.6247 0.2100 0.0509; neighbours 8 O at 2.31–2.83 Å
Ca ×1 at 0.0838 0.2108 0.3026; neighbours 8 O at 2.31–2.78 Å
Ca ×1 at 0.0843 0.2107 0.7995; neighbours 9 O at 2.32–3.14 Å
Ca ×1 at 0.9153 0.7892 0.6931; neighbours 9 O at 2.31–3.15 Å
Ca ×1 at 0.9166 0.7892 0.1981; neighbours 9 O at 2.32–3.14 Å
Al ×1 at 0.4996 0.9995 0.7483; neighbours 6 O at 1.87–2.04 Å
Al ×1 at 0.5003 0.0005 0.2565; neighbours 6 O at 1.86–2.04 Å
Al ×1 at 0.0002 0.0004 0.5021; neighbours 6 O at 1.87–2.03 Å
Fe ×1 at 0.9998 0.9996 0.0025; neighbours 6 O at 1.95–2.11 Å
Fe ×1 at 0.3170 0.5039 0.1020; neighbours 4 O at 1.84–1.91 Å
Fe ×1 at 0.3143 0.4999 0.6003; neighbours 4 O at 1.85–1.91 Å
Fe ×1 at 0.6833 0.4968 0.8495; neighbours 4 O at 1.84–1.91 Å
Fe ×1 at 0.6855 0.4995 0.3510; neighbours 4 O at 1.85–1.91 Å
O ×1 at 0.3091 0.7286 0.6890; neighbours 1 Fe at 1.85 Å, 1 Al at 2.04 Å, 4 Ca at 2.34–3.15 Å
O ×1 at 0.3127 0.7311 0.1958; neighbours 1 Fe at 1.84 Å, 1 Al at 2.02 Å, 4 Ca at 2.34–3.14 Å
O ×1 at 0.6905 0.2723 0.3314; neighbours 1 Fe at 1.85 Å, 1 Al at 2.04 Å, 3 Ca at 2.34–2.83 Å
O ×1 at 0.6877 0.2681 0.8236; neighbours 1 Fe at 1.84 Å, 1 Al at 2.02 Å, 4 Ca at 2.34–3.14 Å
O ×1 at 0.0834 0.2710 0.5781; neighbours 1 Fe at 1.85 Å, 1 Al at 2.03 Å, 4 Ca at 2.35–3.13 Å
O ×1 at 0.0781 0.2805 0.0825; neighbours 2 Fe at 1.84–2.11 Å, 3 Ca at 2.33–2.85 Å
O ×1 at 0.9167 0.7293 0.4411; neighbours 1 Fe at 1.85 Å, 1 Al at 2.03 Å, 4 Ca at 2.35–3.13 Å
O ×1 at 0.9219 0.7190 0.9441; neighbours 2 Fe at 1.84–2.11 Å, 3 Ca at 2.33–2.88 Å
O ×1 at 0.2577 0.0205 0.3834; neighbours 2 Al at 1.87 Å, 4 Ca at 2.41–2.50 Å
O ×1 at 0.2654 0.0216 0.8782; neighbours 1 Al at 1.87 Å, 1 Fe at 1.95 Å, 4 Ca at 2.40–2.52 Å
O ×1 at 0.7334 0.9764 0.8668; neighbours 1 Al at 1.87 Å, 1 Fe at 1.95 Å, 4 Ca at 2.39–2.53 Å
O ×1 at 0.7435 0.9813 0.3736; neighbours 2 Al at 1.87 Å, 4 Ca at 2.42–2.50 Å
O ×1 at 0.7383 0.9798 0.6206; neighbours 2 Al at 1.87–1.89 Å, 4 Ca at 2.40–2.50 Å
O ×1 at 0.7293 0.9777 0.1257; neighbours 1 Al at 1.86 Å, 1 Fe at 1.96 Å, 4 Ca at 2.42–2.52 Å
O ×1 at 0.2717 0.0236 0.1371; neighbours 1 Al at 1.86 Å, 1 Fe at 1.96 Å, 4 Ca at 2.41–2.53 Å
O ×1 at 0.2607 0.0191 0.6305; neighbours 2 Al at 1.87–1.89 Å, 4 Ca at 2.41–2.49 Å
O ×1 at 0.3612 0.4996 0.4205; neighbours 2 Fe at 1.90 Å, 2 Ca at 2.31 Å
O ×1 at 0.3612 0.5000 0.9208; neighbours 2 Fe at 1.90 Å, 2 Ca at 2.32 Å
O ×1 at 0.6391 0.5014 0.6707; neighbours 2 Fe at 1.90 Å, 2 Ca at 2.31 Å
O ×1 at 0.6384 0.4991 0.1709; neighbours 2 Fe at 1.90 Å, 2 Ca at 2.31 Å
Volume 422.7 Å³ per formula unit, formation energy -2338 kcal/mol